# Crystal structure (computed, machine-learned potential, ±3 kJ/mol per atom)

### Cu2FeTi3P6O24
Space group P1 (No. 1), 36 atoms in the conventional cell
Cell: a = 8.369 Å, b = 8.451 Å, c = 8.533 Å, α = 91.36 °, β = 118.74 °, γ = 119.25 °
Ti ×1 at 0.2936 0.8578 0.1513; neighbours 6 O at 1.86–2.09 Å
Ti ×1 at 0.7250 0.6391 0.3718; neighbours 6 O at 1.85–1.98 Å
Ti ×1 at 0.2821 0.3645 0.6500; neighbours 6 O at 1.87–2.02 Å
Fe ×1 at 0.7083 0.1429 0.8519; neighbours 6 O at 1.91–2.14 Å
Cu ×1 at 0.0038 0.0064 0.0045; neighbours 6 O at 2.04–2.31 Å
Cu ×1 at 0.9516 0.4433 0.3703; neighbours 3 O at 1.94–2.23 Å
P ×1 at 0.7965 0.0295 0.2468; neighbours 4 O at 1.50–1.54 Å
P ×1 at 0.4927 0.7495 0.5411; neighbours 4 O at 1.51–1.54 Å
P ×1 at 0.2161 0.4523 0.9723; neighbours 4 O at 1.51–1.55 Å
P ×1 at 0.7897 0.5533 0.0317; neighbours 4 O at 1.50–1.55 Å
P ×1 at 0.5066 0.2497 0.4669; neighbours 4 O at 1.50–1.54 Å
P ×1 at 0.2084 0.9689 0.7612; neighbours 4 O at 1.50–1.56 Å
O ×1 at 0.4414 0.5028 0.1284; neighbours 1 P at 1.51 Å, 1 Ti at 1.94 Å
O ×1 at 0.8185 0.8751 0.3159; neighbours 1 P at 1.50 Å, 1 Ti at 1.92 Å
O ×1 at 0.9712 0.7506 0.0500; neighbours 1 P at 1.55 Å, 1 Ti at 2.04 Å, 1 Cu at 2.11 Å
O ×1 at 0.6038 0.6830 0.4861; neighbours 1 P at 1.52 Å, 1 Ti at 1.85 Å
O ×1 at 0.8108 0.3928 0.9911; neighbours 1 P at 1.50 Å, 1 Fe at 1.93 Å
O ×1 at 0.8245 0.5725 0.2282; neighbours 1 P at 1.55 Å, 1 Cu at 1.94 Å, 1 Ti at 1.98 Å
O ×1 at 0.3261 0.0819 0.2770; neighbours 1 P at 1.54 Å, 1 Ti at 1.98 Å, 1 Cu at 2.30 Å
O ×1 at 0.6668 0.4118 0.4331; neighbours 1 P at 1.53 Å, 1 Ti at 1.89 Å
O ×1 at 0.5709 0.9894 0.1880; neighbours 1 P at 1.54 Å, 1 Ti at 1.87 Å
O ×1 at 0.0172 0.7772 0.6003; neighbours 1 P at 1.52 Å, 1 Ti at 1.91 Å
O ×1 at 0.8221 0.0396 0.0804; neighbours 1 P at 1.53 Å, 1 Cu at 2.04 Å, 1 Fe at 2.14 Å
O ×1 at 0.3696 0.8082 0.3796; neighbours 1 P at 1.54 Å, 1 Ti at 1.87 Å
O ×1 at 0.6371 0.1954 0.6201; neighbours 1 P at 1.50 Å, 1 Fe at 1.91 Å
O ×1 at 0.1856 0.9642 0.9322; neighbours 1 P at 1.56 Å, 1 Cu at 2.06 Å, 1 Ti at 2.09 Å
O ×1 at 0.9740 0.2255 0.4085; neighbours 1 P at 1.54 Å, 1 Cu at 1.96 Å, 1 Ti at 2.02 Å
O ×1 at 0.4251 0.0015 0.8178; neighbours 1 P at 1.50 Å, 1 Fe at 1.92 Å
O ×1 at 0.3171 0.5837 0.5570; neighbours 1 P at 1.53 Å, 1 Ti at 1.98 Å, 1 Cu at 2.23 Å
O ×1 at 0.6733 0.9135 0.7283; neighbours 1 P at 1.51 Å, 1 Fe at 2.00 Å, 1 Cu at 2.31 Å
O ×1 at 0.1823 0.4364 0.7790; neighbours 1 P at 1.52 Å, 1 Ti at 1.90 Å
O ×1 at 0.1948 0.6170 0.0171; neighbours 1 P at 1.55 Å, 1 Ti at 1.86 Å
O ×1 at 0.3894 0.3111 0.5189; neighbours 1 P at 1.53 Å, 1 Ti at 1.90 Å
O ×1 at 0.0394 0.2584 0.9612; neighbours 1 P at 1.54 Å, 1 Cu at 2.07 Å, 1 Fe at 2.08 Å
O ×1 at 0.1948 0.1341 0.7030; neighbours 1 P at 1.53 Å, 1 Ti at 1.87 Å
O ×1 at 0.5698 0.5169 0.8790; neighbours 1 P at 1.52 Å, 1 Ti at 1.90 Å
Volume 434.6 Å³ per formula unit, formation energy -8663 kJ/mol

---

# Crystal structures (±0.7 kcal/mol per atom)

### Sr3Cu2Fe2S2O5
Space group I4/mmm (No. 139), 28 atoms in the conventional cell
Cell: a = 3.906 Å, c = 26.162 Å
Sr ×2 at 0.0000 0.0000 0.5000
Sr ×4 at 0.5000 0.5000 0.1416
Fe ×4 at 0.0000 0.0000 0.0718
Cu ×4 at 0.0000 0.5000 0.2500
S ×4 at 0.0000 0.0000 0.1959
O ×8 at 0.0000 0.5000 0.0816
O ×2 at 0.0000 0.0000 0.0000
Volume 199.6 Å³ per formula unit, formation energy -653 kcal/mol
Same arrangement of atoms: Sr3Cu2Fe2Se2O5, Sr3Co2Cu2S2O5, Sr3Cu2Cr2S2O5, Sr3Cu2Mn2S2O5

### Sr2CuFeSO3
Space group P4/nmm (No. 129), 16 atoms in the conventional cell, origin choice 2
Cell: a = 3.884 Å, c = 15.546 Å
Sr ×2 at 0.2500 0.2500 0.1839
Sr ×2 at 0.2500 0.2500 0.4116
Fe ×2 at 0.7500 0.7500 0.3091
Cu ×2 at 0.2500 0.7500 0.0000
S ×2 at 0.7500 0.7500 0.0919
O ×4 at 0.2500 0.7500 0.2875
O ×2 at 0.7500 0.7500 0.4310
Volume 117.3 Å³ per formula unit, formation energy -402 kcal/mol
Same arrangement of atoms: Sr2CuMnSO3, Sr2CoCuSO3, Ca2CuFeSO3, Sr2CuCrSO3

### Cu3SmFe4O12
Space group Im-3 (No. 204), 40 atoms in the conventional cell
Cell: a = 7.347 Å
Sm ×2 at 0.5000 0.5000 0.5000
Fe ×8 at 0.7500 0.7500 0.2500
Cu ×6 at 0.0000 0.0000 0.5000
O ×24 at 0.8090 0.6668 0.5000
Volume 198.3 Å³ per formula unit, formation energy -731 kcal/mol
Same arrangement of atoms: CaMn3V4O12, Cu3LaFe4O12, MgCu3Ni4O12, MgCu3V4O12